# Relaxed crystal structures (computed, from a machine-learned potential, ±0.7 kcal/mol per atom)

AsNO2F6
Space group P2/m (No. 10), 10 atoms in the conventional cell
Cell: a = 4.827 Å, b = 5.339 Å, c = 4.836 Å, β = 93.55 °
As ×1 at 0.5000 0.0000 0.0000; neighbours 6 F at 1.71 Å
N ×1 at 0.0000 0.5000 0.5000; neighbours 2 O at 1.11 Å
O ×2 at 0.1601 0.5000 0.3435; neighbours 1 N at 1.11 Å
F ×4 at 0.3138 0.7697 0.8197; neighbours 1 As at 1.73 Å
F ×2 at 0.2606 0.0000 0.2472; neighbours 1 As at 1.71 Å
Volume 124.4 Å³ per formula unit, formation energy -378 kcal/mol

VAsNO4F
Space group Pnna (No. 52), 64 atoms in the conventional cell
Cell: a = 12.860 Å, b = 10.842 Å, c = 6.199 Å
V ×4 at 0.5000 0.0000 0.0000; neighbours 4 O at 1.87–1.92 Å, 2 F at 1.90 Å
V ×4 at 0.3519 0.2500 0.2500; neighbours 4 O at 1.84 Å, 2 F at 2.03 Å
As ×4 at 0.4498 0.2500 0.7500; neighbours 4 O at 1.67 Å
As ×4 at 0.7500 0.0000 0.9308; neighbours 4 O at 1.68 Å
N ×8 at 0.6561 0.2712 0.1707; neighbours 1 N at 1.08 Å
O ×8 at 0.3567 0.9997 0.9124; neighbours 1 As at 1.68 Å, 1 V at 1.92 Å
O ×8 at 0.5252 0.1282 0.8050; neighbours 1 As at 1.67 Å, 1 V at 1.87 Å
O ×8 at 0.7487 0.8715 0.7765; neighbours 1 As at 1.69 Å, 1 V at 1.85 Å
O ×8 at 0.6282 0.7194 0.0389; neighbours 1 As at 1.68 Å, 1 V at 1.84 Å
F ×8 at 0.5361 0.8806 0.7893; neighbours 2 V at 1.90–2.03 Å
Volume 108.0 Å³ per formula unit, formation energy -320 kcal/mol

AsN4S4F5
Space group P2_1/c (No. 14), 56 atoms in the conventional cell
Cell: a = 7.545 Å, b = 10.128 Å, c = 12.201 Å, β = 109.76 °
As ×4 at 0.6367 0.1816 0.7192; neighbours 5 F at 1.72–1.74 Å, 1 N at 1.90 Å
S ×4 at 0.9562 0.8474 0.8964; neighbours 2 N at 1.55–1.57 Å
S ×4 at 0.6966 0.4579 0.6214; neighbours 2 N at 1.59–1.65 Å
S ×4 at 0.8243 0.4336 0.8608; neighbours 2 N at 1.60–1.66 Å
S ×4 at 0.1856 0.3250 0.8612; neighbours 2 N at 1.56–1.57 Å
N ×4 at 0.7231 0.3591 0.7338; neighbours 2 S at 1.65 Å, 1 As at 1.90 Å
N ×4 at 0.0435 0.1019 0.4072; neighbours 2 S at 1.56–1.60 Å
N ×4 at 0.1400 0.5698 0.4311; neighbours 2 S at 1.55–1.59 Å
N ×4 at 0.1219 0.2146 0.2288; neighbours 2 S at 1.57 Å
F ×4 at 0.4238 0.2307 0.6195; neighbours 1 As at 1.73 Å
F ×4 at 0.4386 0.5204 0.7917; neighbours 1 As at 1.72 Å
F ×4 at 0.4461 0.7933 0.1669; neighbours 1 As at 1.73 Å
F ×4 at 0.8527 0.3667 0.3180; neighbours 1 As at 1.74 Å
F ×4 at 0.2773 0.8426 0.3939; neighbours 1 As at 1.73 Å
Volume 219.4 Å³ per formula unit, formation energy -197 kcal/mol

AsN5S6F6
Space group C2/c (No. 15), 288 atoms in the conventional cell
Cell: a = 17.396 Å, b = 17.199 Å, c = 16.140 Å, β = 99.10 °
As ×8 at 0.9198 0.8393 0.5627; neighbours 6 F at 1.72–1.73 Å
As ×8 at 0.1711 0.4063 0.0721; neighbours 6 F at 1.71–1.73 Å
S ×8 at 0.8903 0.4268 0.7736; neighbours 2 N at 1.56–1.58 Å
S ×8 at 0.1249 0.6695 0.7861; neighbours 2 N at 1.55–1.58 Å
S ×8 at 0.3030 0.3574 0.8926; neighbours 1 N at 1.62 Å, 1 S at 2.16 Å
S ×8 at 0.6757 0.4800 0.5865; neighbours 2 N at 1.63 Å, 1 S at 2.16 Å
S ×8 at 0.9201 0.7708 0.1009; neighbours 2 N at 1.63 Å, 1 S at 2.16 Å
S ×8 at 0.0524 0.8935 0.3925; neighbours 1 N at 1.62 Å, 1 S at 2.16 Å
S ×8 at 0.9062 0.4320 0.0938; neighbours 1 N at 1.62 Å, 1 S at 2.16 Å
S ×8 at 0.1557 0.3207 0.6187; neighbours 1 N at 1.62 Å, 1 S at 2.18 Å
S ×8 at 0.1287 0.1540 0.7660; neighbours 2 N at 1.56–1.58 Å
S ×8 at 0.2166 0.4080 0.4143; neighbours 2 N at 1.63 Å, 1 S at 2.16 Å
S ×8 at 0.3892 0.5803 0.2822; neighbours 2 N at 1.56–1.58 Å
S ×8 at 0.9696 0.6603 0.4034; neighbours 2 N at 1.63 Å, 1 S at 2.18 Å
N ×8 at 0.7556 0.4823 0.1366; neighbours 2 S at 1.63 Å
N ×8 at 0.9981 0.7337 0.3521; neighbours 2 S at 1.63 Å
N ×8 at 0.3416 0.3493 0.8078; neighbours 2 S at 1.56–1.62 Å
N ×8 at 0.6119 0.4864 0.6505; neighbours 2 S at 1.58–1.63 Å
N ×8 at 0.8635 0.7736 0.1727; neighbours 2 S at 1.58–1.63 Å
N ×8 at 0.0652 0.6161 0.8205; neighbours 2 S at 1.55–1.62 Å
N ×8 at 0.7944 0.3365 0.1533; neighbours 2 S at 1.58–1.63 Å
N ×8 at 0.9176 0.0891 0.6960; neighbours 2 S at 1.56–1.62 Å
N ×8 at 0.0340 0.4147 0.6591; neighbours 2 S at 1.58–1.63 Å
N ×8 at 0.1755 0.3740 0.7021; neighbours 2 S at 1.56–1.62 Å
F ×8 at 0.6721 0.3455 0.9118; neighbours 1 As at 1.72 Å
F ×8 at 0.8847 0.8618 0.4594; neighbours 1 As at 1.73 Å
F ×8 at 0.7353 0.3962 0.4507; neighbours 1 As at 1.73 Å
F ×8 at 0.5643 0.4360 0.9142; neighbours 1 As at 1.72 Å
F ×8 at 0.0127 0.8320 0.5373; neighbours 1 As at 1.73 Å
F ×8 at 0.0949 0.2581 0.4618; neighbours 1 As at 1.73 Å
F ×8 at 0.7907 0.5753 0.8248; neighbours 1 As at 1.72 Å
F ×8 at 0.1679 0.6913 0.5929; neighbours 1 As at 1.71 Å
F ×8 at 0.8247 0.5050 0.4487; neighbours 1 As at 1.73 Å
F ×8 at 0.1351 0.6099 0.4676; neighbours 1 As at 1.73 Å
F ×8 at 0.9216 0.5821 0.9059; neighbours 1 As at 1.72 Å
F ×8 at 0.0433 0.8146 0.8355; neighbours 1 As at 1.72 Å
Volume 298.0 Å³ per formula unit, formation energy -225 kcal/mol

AsN5S4F6
Space group P2/c (No. 13), 64 atoms in the conventional cell
Cell: a = 11.834 Å, b = 6.463 Å, c = 12.386 Å, β = 95.82 °
As ×2 at 0.5000 0.1717 0.2500; neighbours 6 F at 1.72 Å
As ×2 at 0.0000 0.9155 0.2500; neighbours 6 F at 1.71–1.73 Å
S ×4 at 0.3135 0.1944 0.9594; neighbours 2 N at 1.55 Å
S ×4 at 0.8651 0.6430 0.9303; neighbours 3 N at 1.61–1.69 Å
S ×4 at 0.7759 0.5932 0.5867; neighbours 3 N at 1.60–1.69 Å
S ×4 at 0.2837 0.3134 0.6349; neighbours 2 N at 1.55 Å
N ×4 at 0.6821 0.4007 0.6036; neighbours 2 S at 1.55–1.69 Å
N ×4 at 0.2327 0.8245 0.5498; neighbours 2 S at 1.55–1.68 Å
N ×4 at 0.6984 0.7220 0.4860; neighbours 2 S at 1.55–1.69 Å
N ×4 at 0.2113 0.4999 0.1651; neighbours 2 S at 1.55–1.69 Å
N ×4 at 0.1155 0.5037 0.4618; neighbours 2 S at 1.60 Å
F ×4 at 0.4669 0.9831 0.1531; neighbours 1 As at 1.73 Å
F ×4 at 0.4650 0.6397 0.6536; neighbours 1 As at 1.73 Å
F ×4 at 0.1438 0.9182 0.2935; neighbours 1 As at 1.73 Å
F ×4 at 0.0314 0.9150 0.1170; neighbours 1 As at 1.73 Å
F ×4 at 0.3621 0.1700 0.2828; neighbours 1 As at 1.72 Å
F ×2 at 0.0000 0.8179 0.7500; neighbours 1 As at 1.72 Å
F ×2 at 0.0000 0.6505 0.2500; neighbours 1 As at 1.71 Å
Volume 235.6 Å³ per formula unit, formation energy -215 kcal/mol

AsNS2F10
Space group Pbca (No. 61), 112 atoms in the conventional cell
Cell: a = 9.363 Å, b = 12.004 Å, c = 14.349 Å
As ×8 at 0.2359 0.6093 0.8986; neighbours 6 F at 1.71–1.75 Å
S ×8 at 0.9703 0.3335 0.8356; neighbours 2 F at 1.54 Å, 1 N at 1.56 Å
S ×8 at 0.6556 0.8427 0.4210; neighbours 2 F at 1.54 Å, 1 N at 1.56 Å
N ×8 at 0.8701 0.2299 0.8324; neighbours 2 S at 1.56 Å
F ×8 at 0.1814 0.1415 0.5868; neighbours 1 S at 1.54 Å
F ×8 at 0.3422 0.6124 0.8016; neighbours 1 As at 1.71 Å
F ×8 at 0.2975 0.0217 0.4261; neighbours 1 As at 1.72 Å
F ×8 at 0.3660 0.3915 0.4998; neighbours 1 As at 1.74 Å
F ×8 at 0.8813 0.4593 0.3832; neighbours 1 S at 1.54 Å
F ×8 at 0.9532 0.6781 0.2588; neighbours 1 S at 1.54 Å
F ×8 at 0.8659 0.4241 0.8024; neighbours 1 S at 1.54 Å
F ×8 at 0.8760 0.6670 0.5371; neighbours 1 As at 1.75 Å
F ×8 at 0.1764 0.7585 0.3758; neighbours 1 As at 1.71 Å
F ×8 at 0.9025 0.4481 0.1629; neighbours 1 As at 1.71 Å
Volume 201.6 Å³ per formula unit, formation energy -546 kcal/mol